# Mixtures of solids and their lowest-energy products at 0 K (computed, from a machine-learned potential)

2 Al2O3 + 4 Na2O = Na7Al3O8 + NaAlO2   -435 ± 40 kJ/mol
PdS + Os: no products of lower energy found
EuN + SmN: no products of lower energy found
2 PdF2 + Th = 2 Pd + ThF4   -1394 ± 13 kJ/mol
Sm2O3 + In: no products of lower energy found
HoBr3 + SiBr4: no products of lower energy found
MoF6 + FeF3: no products of lower energy found
FeF3 + UF6: no products of lower energy found
NiI2 + CrI3: no products of lower energy found
H2O + Pm2O3: no products of lower energy found